Crystal structure (calculated, ±3 kJ/mol per atom)

### Na5Mn2C4AsO16
Space group P1 (No. 1), 56 atoms in the conventional cell
Cell: a = 9.556 Å, b = 9.576 Å, c = 9.791 Å, α = 118.55 °, β = 92.46 °, γ = 117.26 °
Na ×1 at 0.7776 0.8820 0.1933; neighbours 7 O at 2.38–2.83 Å
Na ×1 at 0.6140 0.0673 0.0568; neighbours 8 O at 2.30–2.95 Å
Na ×1 at 0.4502 0.4235 0.3684; neighbours 8 O at 2.33–2.88 Å
Na ×1 at 0.8286 0.6050 0.6872; neighbours 6 O at 2.29–2.90 Å
Na ×1 at 0.2215 0.0008 0.2066; neighbours 6 O at 2.28–2.58 Å
Na ×1 at 0.7814 0.0097 0.7873; neighbours 8 O at 2.32–3.00 Å
Na ×1 at 0.9824 0.9119 0.5618; neighbours 8 O at 2.31–3.03 Å
Na ×1 at 0.3249 0.1466 0.9257; neighbours 6 O at 2.29–2.92 Å
Na ×1 at 0.1079 0.4076 0.2203; neighbours 6 O at 2.32–2.59 Å
Na ×1 at 0.9516 0.5750 0.0178; neighbours 8 O at 2.33–3.01 Å
Mn ×1 at 0.3714 0.7557 0.6296; neighbours 6 O at 1.90–2.22 Å
Mn ×1 at 0.3715 0.7255 0.1209; neighbours 6 O at 2.13–2.22 Å
Mn ×1 at 0.3775 0.2553 0.6256; neighbours 6 O at 1.91–2.21 Å
Mn ×1 at 0.8727 0.2447 0.6137; neighbours 6 O at 1.88–2.18 Å
As ×1 at 0.9952 0.0053 0.0040; neighbours 4 O at 1.68 Å
As ×1 at 0.7430 0.4960 0.2592; neighbours 4 O at 1.65–1.71 Å
C ×1 at 0.5837 0.8005 0.4203; neighbours 3 O at 1.26–1.32 Å
C ×1 at 0.5869 0.1654 0.3995; neighbours 3 O at 1.27–1.30 Å
C ×1 at 0.2440 0.8406 0.4198; neighbours 3 O at 1.26–1.30 Å
C ×1 at 0.6059 0.1980 0.7694; neighbours 3 O at 1.26–1.30 Å
C ×1 at 0.1426 0.3043 0.4756; neighbours 3 O at 1.26–1.30 Å
C ×1 at 0.5080 0.6610 0.8262; neighbours 3 O at 1.25–1.30 Å
C ×1 at 0.1505 0.3205 0.8417; neighbours 3 O at 1.27–1.31 Å
C ×1 at 0.1696 0.6962 0.8328; neighbours 3 O at 1.27–1.31 Å
O ×1 at 0.5066 0.7850 0.8053; neighbours 1 C at 1.30 Å, 1 Mn at 1.93 Å, 2 Na at 2.30–2.60 Å
O ×1 at 0.5691 0.0243 0.2690; neighbours 1 C at 1.27 Å, 1 Mn at 2.17 Å, 2 Na at 2.32–2.83 Å
O ×1 at 0.7271 0.9356 0.4495; neighbours 1 C at 1.27 Å, 1 Mn at 2.18 Å, 3 Na at 2.43–3.00 Å
O ×1 at 0.2732 0.8010 0.9784; neighbours 1 C at 1.27 Å, 1 Mn at 2.20 Å, 3 Na at 2.40–3.01 Å
O ×1 at 0.7267 0.2830 0.5229; neighbours 1 C at 1.30 Å, 1 Mn at 1.88 Å, 1 Na at 2.33 Å
O ×1 at 0.1942 0.1842 0.1275; neighbours 1 As at 1.69 Å, 4 Na at 2.34–2.45 Å
O ×1 at 0.9779 0.9320 0.8063; neighbours 1 As at 1.68 Å, 4 Na at 2.31–2.78 Å
O ×1 at 0.5539 0.7857 0.5444; neighbours 1 C at 1.32 Å, 1 Mn at 1.93 Å, 2 Na at 2.32–2.64 Å
O ×1 at 0.4737 0.2022 0.4166; neighbours 1 C at 1.28 Å, 1 Mn at 2.21 Å, 2 Na at 2.30–2.48 Å
O ×1 at 0.2247 0.8062 0.2766; neighbours 1 C at 1.26 Å, 1 Mn at 2.22 Å, 2 Na at 2.28–2.63 Å
O ×1 at 0.7553 0.2325 0.7739; neighbours 1 C at 1.30 Å, 1 Mn at 1.98 Å, 2 Na at 2.32–2.54 Å
O ×1 at 0.8668 0.0830 0.0564; neighbours 1 As at 1.69 Å, 4 Na at 2.35–2.70 Å
O ×1 at 0.9446 0.8270 0.0272; neighbours 1 As at 1.68 Å, 4 Na at 2.37–2.76 Å
O ×1 at 0.2446 0.4483 0.4780; neighbours 1 C at 1.26 Å, 1 Mn at 2.18 Å, 2 Na at 2.33–2.56 Å
O ×1 at 0.4984 0.5181 0.6997; neighbours 1 C at 1.29 Å, 1 Mn at 1.93 Å, 2 Na at 2.87–2.90 Å
O ×1 at 0.5703 0.3064 0.7567; neighbours 1 C at 1.29 Å, 1 Mn at 1.91 Å
O ×1 at 0.1857 0.1951 0.4800; neighbours 1 C at 1.30 Å, 1 Mn at 1.94 Å, 2 Na at 2.58–3.03 Å
O ×1 at 0.2539 0.9872 0.5426; neighbours 1 C at 1.30 Å, 1 Mn at 1.95 Å, 1 Na at 2.40 Å
O ×1 at 0.5072 0.0695 0.7871; neighbours 1 C at 1.26 Å, 1 Mn at 2.22 Å, 3 Na at 2.42–2.93 Å
O ×1 at 0.8177 0.6596 0.2107; neighbours 1 As at 1.70 Å, 3 Na at 2.36–2.87 Å
O ×1 at 0.8895 0.4496 0.1953; neighbours 1 As at 1.71 Å, 3 Na at 2.32–2.88 Å
O ×1 at 0.9891 0.2528 0.4571; neighbours 1 C at 1.29 Å, 1 Mn at 1.94 Å, 1 Na at 2.75 Å
O ×1 at 0.5240 0.6885 0.9661; neighbours 1 C at 1.25 Å, 1 Mn at 2.17 Å, 2 Na at 2.40–2.95 Å
O ×1 at 0.2036 0.7445 0.7283; neighbours 1 C at 1.31 Å, 1 Mn at 1.90 Å, 1 Na at 2.92 Å
O ×1 at 0.2706 0.2980 0.8223; neighbours 1 C at 1.27 Å, 1 Mn at 2.17 Å, 2 Na at 2.33–2.97 Å
O ×1 at 0.7657 0.6030 0.4579; neighbours 1 As at 1.65 Å, 3 Na at 2.29–2.53 Å
O ×1 at 0.5534 0.3018 0.1481; neighbours 1 As at 1.65 Å, 3 Na at 2.29–2.41 Å
O ×1 at 0.0131 0.2050 0.7134; neighbours 1 C at 1.31 Å, 1 Mn at 1.90 Å, 2 Na at 2.32–2.56 Å
O ×1 at 0.4749 0.6766 0.2778; neighbours 1 C at 1.26 Å, 1 Mn at 2.13 Å, 1 Na at 2.88 Å
O ×1 at 0.1559 0.4439 0.9782; neighbours 1 C at 1.27 Å, 1 Mn at 2.13 Å, 2 Na at 2.59–2.72 Å
O ×1 at 0.0275 0.5490 0.7872; neighbours 1 C at 1.27 Å, 1 Mn at 2.16 Å, 2 Na at 2.33–2.48 Å
O ×1 at 0.2485 0.7231 0.4459; neighbours 1 C at 1.29 Å, 1 Mn at 1.91 Å, 1 Na at 2.34 Å
Volume 329.6 Å³ per formula unit, formation energy -4839 kJ/mol